Crystal structure (calculated, machine-learned potential, ±0.04 eV per atom)

PuSe
Space group Fm-3m (No. 225), 8 atoms in the conventional cell
Cell: a = 5.833 Å
Pu ×4 at 0.0000 0.5000 0.5000; neighbours 6 Se at 2.92 Å
Se ×4 at 0.0000 0.0000 0.5000; neighbours 6 Pu at 2.92 Å
Volume 49.6 Å³ per formula unit, formation energy −3.83 eV per formula unit
Same arrangement of atoms: RbF, SiC, InN, BaN


Crystal structures (±1.5 kcal/mol per atom)

### PuSi2
Space group P6/mmm (No. 191), 3 atoms in the conventional cell
Cell: a = 4.038 Å, c = 3.873 Å
Pu ×1; neighbours 12 Si at 3.03 Å, 8 Pu at 3.87–4.04 Å
Si ×2; neighbours 3 Si at 2.33 Å, 6 Pu at 3.03 Å
Volume 54.7 Å³ per formula unit, formation energy -40 kcal/mol
Same arrangement of atoms: DySi2, MnB2, HoGa2, TmSi2

---

### PuSi3
Space group P6_3/mmc (No. 194), 8 atoms in the conventional cell
Cell: a = 5.848 Å, c = 4.454 Å
Pu ×2; neighbours 12 Si at 2.93 Å, 8 Pu at 4.04–4.45 Å
Si ×6; neighbours 2 Si at 2.53 Å, 4 Pu at 2.93 Å
Volume 66.0 Å³ per formula unit, formation energy -34 kcal/mol